Cs2LiMoA6, A = F, Cl and Br, space group Fm-3m (No. 225) (computed, from a machine-learned potential, ±0.03 eV/atom)

compound    a (Å)   volume per formula unit (Å³)  A–Mo distance (Å)  formation energy (eV/atom)
Cs2LiMoF6   8.582   158.0                         2.07               -2.866
Cs2LiMoCl6  10.080  256.1                         2.45               -1.853
Cs2LiMoBr6  10.627  300.1                         2.59               -1.492